Crystal structures (computed, ±1.5 kcal/mol per atom)

### LiBaZrO3
Space group Amm2 (No. 38), 12 atoms in the conventional cell
Cell: a = 4.405 Å, b = 5.640 Å, c = 6.811 Å
Ba ×2 at 0.0000 0.0000 0.8687; neighbours 7 O at 2.53–2.95 Å
Li ×2 at 0.5000 0.0000 0.1169; neighbours 2 O at 1.74 Å
Zr ×2 at 0.5000 0.0000 0.5011; neighbours 6 O at 2.20–2.22 Å
O ×4 at 0.5000 0.7432 0.2577; neighbours 1 Li at 1.74 Å, 2 Zr at 2.20–2.22 Å, 2 Ba at 2.70 Å
O ×2 at 0.0000 0.0000 0.4971; neighbours 2 Zr at 2.20 Å, 3 Ba at 2.53–2.95 Å
Volume 84.6 Å³ per formula unit, formation energy −366 kcal/mol

### CoN6I2O2
Space group P1 (No. 1), 44 atoms in the conventional cell
Cell: a = 7.245 Å, b = 11.021 Å, c = 14.067 Å, α = 93.39 °, β = 104.83 °, γ = 109.18 °
Co ×1 at 0.4699 0.7297 0.1479; neighbours 1 N at 1.68 Å, 2 O at 2.00 Å, 1 I at 2.48 Å
Co ×1 at 0.5914 0.2704 0.8516; neighbours 1 N at 1.68 Å, 2 O at 2.00 Å, 1 I at 2.48 Å
Co ×1 at 0.9576 0.8430 0.8447; neighbours 3 N at 1.90–2.12 Å, 2 O at 2.07–2.11 Å, 1 I at 2.86 Å
Co ×1 at 0.2705 0.1573 0.1556; neighbours 3 N at 1.90–2.12 Å, 2 O at 2.07–2.11 Å, 1 I at 2.86 Å
I ×1 at 0.5814 0.0485 0.2194; neighbours 1 N at 2.00 Å, 1 Co at 2.86 Å
I ×1 at 0.3134 0.9514 0.7805; neighbours 1 N at 2.00 Å, 1 Co at 2.86 Å
I ×1 at 0.9144 0.2378 0.8517; neighbours 1 Co at 2.48 Å
I ×1 at 0.8257 0.7623 0.1486; neighbours 1 Co at 2.48 Å
I ×1 at 0.9391 0.3409 0.3876; neighbours 1 I at 2.70 Å
I ×1 at 0.2110 0.6589 0.6125; neighbours 1 I at 2.70 Å
I ×1 at 0.8777 0.5343 0.2901; neighbours 1 I at 2.70 Å
I ×1 at 0.0540 0.4656 0.7103; neighbours 1 I at 2.70 Å
N ×1 at 0.5640 0.4527 0.7658; neighbours 2 O at 1.26–1.27 Å
N ×1 at 0.3449 0.5473 0.2336; neighbours 2 O at 1.26–1.27 Å
N ×1 at 0.7595 0.8284 0.6659; neighbours 2 O at 1.26 Å
N ×1 at 0.2656 0.1718 0.3345; neighbours 2 O at 1.26 Å
N ×1 at 0.0602 0.7072 0.9124; neighbours 1 N at 1.10 Å, 1 Co at 2.06 Å
N ×1 at 0.6718 0.7520 0.8706; neighbours 1 N at 1.10 Å, 1 Co at 2.12 Å
N ×1 at 0.0502 0.2484 0.1298; neighbours 1 N at 1.10 Å, 1 Co at 2.12 Å
N ×1 at 0.4416 0.2929 0.0878; neighbours 1 N at 1.10 Å, 1 Co at 2.06 Å
N ×1 at 0.1122 0.6377 0.9545; neighbours 1 N at 1.10 Å
N ×1 at 0.5209 0.7116 0.8825; neighbours 1 N at 1.10 Å
N ×1 at 0.9279 0.2889 0.1179; neighbours 1 N at 1.10 Å
N ×1 at 0.5215 0.3623 0.0457; neighbours 1 N at 1.10 Å
N ×1 at 0.7999 0.8735 0.4079; neighbours 1 N at 1.10 Å
N ×1 at 0.3143 0.8614 0.3696; neighbours 1 N at 1.10 Å
N ×1 at 0.0847 0.1384 0.6299; neighbours 1 N at 1.10 Å
N ×1 at 0.5211 0.1261 0.5925; neighbours 1 N at 1.10 Å
N ×1 at 0.0679 0.9652 0.9642; neighbours 1 N at 1.12 Å, 1 Co at 1.90 Å
N ×1 at 0.1389 0.0351 0.0359; neighbours 1 N at 1.12 Å, 1 Co at 1.90 Å
N ×1 at 0.9094 0.8476 0.4650; neighbours 1 N at 1.10 Å
N ×1 at 0.3388 0.8492 0.4482; neighbours 1 N at 1.10 Å
N ×1 at 0.0433 0.1507 0.5514; neighbours 1 N at 1.10 Å
N ×1 at 0.5981 0.1507 0.5347; neighbours 1 N at 1.10 Å
N ×1 at 0.4384 0.8727 0.1351; neighbours 1 Co at 1.68 Å, 1 I at 2.00 Å
N ×1 at 0.4296 0.1275 0.8645; neighbours 1 Co at 1.68 Å, 1 I at 2.00 Å
O ×1 at 0.7992 0.9225 0.7329; neighbours 1 N at 1.26 Å, 1 Co at 2.11 Å
O ×1 at 0.1442 0.0778 0.2675; neighbours 1 N at 1.26 Å, 1 Co at 2.11 Å
O ×1 at 0.8337 0.7453 0.6998; neighbours 1 N at 1.26 Å, 1 Co at 2.07 Å
O ×1 at 0.3890 0.2548 0.3005; neighbours 1 N at 1.26 Å, 1 Co at 2.07 Å
O ×1 at 0.6513 0.4628 0.8584; neighbours 1 N at 1.27 Å, 1 Co at 2.01 Å
O ×1 at 0.3306 0.5372 0.1411; neighbours 1 N at 1.27 Å, 1 Co at 2.01 Å
O ×1 at 0.4917 0.3355 0.7259; neighbours 1 N at 1.26 Å, 1 Co at 2.00 Å
O ×1 at 0.4293 0.6645 0.2736; neighbours 1 N at 1.26 Å, 1 Co at 2.00 Å
Volume 253.2 Å³ per formula unit, formation energy 26 kcal/mol

### Mg14TiCo
Space group P-6m2 (No. 187), 16 atoms in the conventional cell
Cell: a = 6.258 Å, c = 9.896 Å
Mg ×3 at 0.6631 0.8315 0.0000; neighbours 10 Mg at 3.04–3.16 Å, 2 Co at 3.13 Å
Mg ×3 at 0.6744 0.8372 0.5000; neighbours 10 Mg at 3.03–3.20 Å, 2 Ti at 3.13 Å
Mg ×6 at 0.8255 0.1745 0.2429; neighbours 1 Co at 2.96 Å, 10 Mg at 2.98–3.28 Å, 1 Ti at 3.07 Å
Mg ×2 at 0.3333 0.6667 0.2571; neighbours 12 Mg at 3.03–3.13 Å
Ti ×1 at 0.6667 0.3333 0.5000; neighbours 12 Mg at 3.07–3.13 Å
Co ×1 at 0.6667 0.3333 0.0000; neighbours 12 Mg at 2.96–3.13 Å
Volume 335.6 Å³ per formula unit, formation energy 38 kcal/mol

### U2Os3Si5
Space group C2/c (No. 15), 40 atoms in the conventional cell
Cell: a = 11.071 Å, b = 11.726 Å, c = 5.736 Å, β = 118.93 °
U ×8 at 0.7321 0.1349 0.2398; neighbours 10 Si at 2.92–3.32 Å, 7 Os at 3.04–3.52 Å, 4 U at 3.90–4.27 Å
Si ×8 at 0.1640 0.9008 0.1648; neighbours 3 Os at 2.35–2.47 Å, 2 Si at 2.51–2.55 Å, 4 U at 2.92–3.19 Å
Si ×4 at 0.5000 0.7048 0.2500; neighbours 3 Os at 2.34–2.40 Å, 2 Si at 2.51 Å, 4 U at 3.05–3.32 Å
Si ×4 at 0.5000 0.0153 0.2500; neighbours 4 Os at 2.43–2.46 Å, 4 U at 2.95–3.26 Å
Si ×4 at 0.5000 0.2762 0.2500; neighbours 3 Os at 2.48–2.63 Å, 2 Si at 2.55 Å, 4 U at 3.08–3.17 Å
Os ×8 at 0.3994 0.8555 0.3641; neighbours 5 Si at 2.34–2.48 Å, 5 U at 3.04–3.52 Å, 1 Os at 3.08 Å
Os ×4 at 0.5000 0.5005 0.2500; neighbours 6 Si at 2.40–2.63 Å, 2 Os at 2.87 Å, 4 U at 3.33–3.39 Å
Volume 162.9 Å³ per formula unit, formation energy −133 kcal/mol